# Crystal structures (computed, machine-learned potential, ±1.2 kcal/mol per atom)

### W2CO
Space group R3m (No. 160), 12 atoms in the conventional cell
Cell: a = 2.862 Å, c = 18.749 Å
W ×3 at 0.0000 0.0000 0.2946
W ×3 at 0.3333 0.6667 0.1105
C ×3 at 0.3333 0.6667 0.3686
O ×3 at 0.3333 0.6667 0.2264
Volume 44.3 Å³ per formula unit, formation energy -58 kcal/mol

---

### Sr2CuLa6Mn7O24
Space group P1 (No. 1), 40 atoms in the conventional cell
Cell: a = 5.453 Å, b = 5.516 Å, c = 15.284 Å, α = 89.91 °, β = 89.42 °, γ = 89.84 °
Sr ×1 at 0.0055 0.5029 0.6258
Sr ×1 at 0.4953 0.0018 0.8742
La ×1 at 0.5142 0.0006 0.3750
La ×1 at 0.9864 0.4952 0.1251
La ×1 at 0.4844 0.9957 0.1250
La ×1 at 0.9946 0.4975 0.8726
La ×1 at 0.5065 0.9987 0.6275
La ×1 at 0.0129 0.5014 0.3749
Mn ×1 at 0.9943 0.9996 0.9999
Mn ×1 at 0.5000 0.5009 0.7500
Mn ×1 at 0.0058 0.0005 0.5001
Mn ×1 at 0.4996 0.4987 0.2500
Mn ×1 at 0.5054 0.5014 0.5010
Mn ×1 at 0.4945 0.4988 0.9990
Mn ×1 at 0.0004 0.0009 0.7500
Cu ×1 at 0.9996 0.9987 0.2500
O ×1 at 0.2489 0.2565 0.4837
O ×1 at 0.2541 0.7546 0.7370
O ×1 at 0.5035 0.4449 0.6241
O ×1 at 0.6999 0.7725 0.2346
O ×1 at 0.7471 0.2423 0.4836
O ×1 at 0.9989 0.0532 0.1241
O ×1 at 0.0019 0.9435 0.3759
O ×1 at 0.2318 0.2635 0.9888
O ×1 at 0.2222 0.6982 0.2356
O ×1 at 0.2496 0.7529 0.0170
O ×1 at 0.2990 0.2257 0.2650
O ×1 at 0.4969 0.5459 0.8758
O ×1 at 0.5029 0.4381 0.1261
O ×1 at 0.7481 0.7533 0.7378
O ×1 at 0.7426 0.2474 0.9881
O ×1 at 0.7526 0.2535 0.7630
O ×1 at 0.7514 0.7415 0.0159
O ×1 at 0.9990 0.0472 0.6238
O ×1 at 0.9993 0.9431 0.8762
O ×1 at 0.2701 0.7680 0.5120
O ×1 at 0.2466 0.2541 0.7622
O ×1 at 0.4965 0.5583 0.3739
O ×1 at 0.7780 0.3000 0.2648
O ×1 at 0.7595 0.7481 0.5109
Volume 459.8 Å³ per formula unit, formation energy -2608 kcal/mol

---

### Mg2MnFe3S8
Space group R-3m (No. 166), 42 atoms in the conventional cell
Cell: a = 7.030 Å, c = 17.187 Å
Mg ×6 at 0.0000 0.0000 0.8744
Mn ×3 at 0.0000 0.0000 0.5000
Fe ×9 at 0.8333 0.1667 0.6667
S ×18 at 0.8167 0.1833 0.9260
S ×6 at 0.6667 0.3333 0.5990
Volume 245.2 Å³ per formula unit, formation energy -247 kcal/mol

---

### LiLaNb4O12
Space group P1 (No. 1), 54 atoms in the conventional cell
Cell: a = 7.719 Å, b = 9.621 Å, c = 11.031 Å, α = 108.27 °, β = 90.40 °, γ = 112.99 °
Li ×1 at 0.8170 0.7244 0.6496
Li ×1 at 0.4248 0.7474 0.1485
Li ×1 at 0.1652 0.3941 0.3007
La ×1 at 0.6627 0.3370 0.3334
La ×1 at 0.3342 0.6719 0.6669
La ×1 at 0.0011 0.0058 0.9998
Nb ×1 at 0.4270 0.3438 0.5987
Nb ×1 at 0.2485 0.0121 0.7400
Nb ×1 at 0.4139 0.3480 0.0760
Nb ×1 at 0.9109 0.3463 0.0704
Nb ×1 at 0.2649 0.0124 0.2557
Nb ×1 at 0.1107 0.6802 0.9289
Nb ×1 at 0.0826 0.6845 0.4111
Nb ×1 at 0.7515 0.0207 0.7462
Nb ×1 at 0.9179 0.3441 0.5891
Nb ×1 at 0.5787 0.6790 0.4058
Nb ×1 at 0.6023 0.6714 0.9192
Nb ×1 at 0.7793 0.0149 0.2669
O ×1 at 0.3167 0.1771 0.9093
O ×1 at 0.3119 0.1296 0.1417
O ×1 at 0.3037 0.1316 0.6381
O ×1 at 0.4611 0.4582 0.2703
O ×1 at 0.3297 0.1960 0.4000
O ×1 at 0.8134 0.6437 0.4096
O ×1 at 0.8605 0.6994 0.9469
O ×1 at 0.6560 0.3312 0.1005
O ×1 at 0.6549 0.2937 0.5470
O ×1 at 0.5243 0.0299 0.2746
O ×1 at 0.9786 0.9736 0.7580
O ×1 at 0.8734 0.1321 0.4351
O ×1 at 0.0062 0.5073 0.2440
O ×1 at 0.2144 0.7944 0.1017
O ×1 at 0.8443 0.1902 0.6950
O ×1 at 0.8535 0.1863 0.2022
O ×1 at 0.1791 0.8514 0.8653
O ×1 at 0.9766 0.4561 0.4692
O ×1 at 0.9942 0.5295 0.7321
O ×1 at 0.1303 0.7895 0.6006
O ×1 at 0.8137 0.1304 0.9327
O ×1 at 0.1782 0.8554 0.3610
O ×1 at 0.9766 0.4681 0.9713
O ×1 at 0.4806 0.9746 0.7436
O ×1 at 0.3244 0.6318 0.8789
O ×1 at 0.1951 0.3709 0.6084
O ×1 at 0.1465 0.3112 0.0923
O ×1 at 0.3145 0.6431 0.4311
O ×1 at 0.9886 0.9580 0.2116
O ×1 at 0.4866 0.5283 0.0343
O ×1 at 0.6174 0.7966 0.3000
O ×1 at 0.6646 0.8372 0.5754
O ×1 at 0.5342 0.4610 0.7686
O ×1 at 0.5320 0.5229 0.5379
O ×1 at 0.6528 0.7887 0.8034
O ×1 at 0.6519 0.8505 0.0686
Volume 236.1 Å³ per formula unit, formation energy -1233 kcal/mol

---

### Ba2CaCoV2F14
Space group C2/c (No. 15), 80 atoms in the conventional cell
Cell: a = 13.620 Å, b = 5.331 Å, c = 14.801 Å, β = 91.63 °
Ba ×8 at 0.1921 0.9546 0.6196
Ca ×4 at 0.0000 0.4395 0.7500
V ×8 at 0.3814 0.4951 0.6232
Co ×4 at 0.5000 0.0000 0.5000
F ×8 at 0.1620 0.2106 0.7764
F ×8 at 0.4178 0.3111 0.5140
F ×8 at 0.3729 0.2127 0.7012
F ×8 at 0.3764 0.2051 0.0481
F ×8 at 0.0113 0.9163 0.1586
F ×8 at 0.2500 0.4463 0.5822
F ×8 at 0.4429 0.0828 0.8797
Volume 268.5 Å³ per formula unit, formation energy -1638 kcal/mol

---

### PrHf2F11
Space group Ibam (No. 72), 56 atoms in the conventional cell
Cell: a = 7.718 Å, b = 9.993 Å, c = 10.923 Å
Pr ×4 at 0.5000 0.5000 0.7500
Hf ×8 at 0.1330 0.6806 0.5000
F ×16 at 0.2636 0.5760 0.6290
F ×4 at 0.0000 0.5000 0.5000
F ×8 at 0.3694 0.7807 0.5000
F ×16 at 0.1016 0.8140 0.6368
Volume 210.6 Å³ per formula unit, formation energy -1330 kcal/mol

---

### HoCu4Cd
Space group F-43m (No. 216), 24 atoms in the conventional cell
Cell: a = 7.145 Å
Ho ×4 at 0.0000 0.0000 0.0000
Cd ×4 at 0.2500 0.2500 0.7500
Cu ×16 at 0.3759 0.8759 0.8759
Volume 91.2 Å³ per formula unit, formation energy -37 kcal/mol

---

### Co6P7O24
Space group P2_1 (No. 4), 74 atoms in the conventional cell
Cell: a = 5.235 Å, b = 26.351 Å, c = 6.287 Å, β = 106.88 °
Co ×2 at 0.3655 0.3139 0.2308
Co ×2 at 0.6965 0.4029 0.5946
Co ×2 at 0.2720 0.0533 0.8042
Co ×2 at 0.6782 0.0996 0.5828
Co ×2 at 0.7093 0.9485 0.1828
Co ×2 at 0.3547 0.1850 0.2184
P ×2 at 0.8101 0.5247 0.7105
P ×2 at 0.2366 0.3309 0.7038
P ×2 at 0.2003 0.6081 0.8795
P ×2 at 0.2243 0.1695 0.6881
P ×2 at 0.1990 0.4744 0.3042
P ×2 at 0.8165 0.3908 0.1360
P ×2 at 0.9309 0.2519 0.4053
O ×2 at 0.9515 0.8573 0.8559
O ×2 at 0.6673 0.9693 0.8756
O ×2 at 0.3671 0.3087 0.9305
O ×2 at 0.3386 0.1964 0.9028
O ×2 at 0.0074 0.7949 0.4157
O ×2 at 0.9205 0.6197 0.3011
O ×2 at 0.4164 0.1657 0.5476
O ×2 at 0.1270 0.2544 0.2699
O ×2 at 0.9777 0.6431 0.8742
O ×2 at 0.6302 0.9508 0.4793
O ×2 at 0.4239 0.3320 0.5569
O ×2 at 0.3273 0.0268 0.1101
O ×2 at 0.8930 0.0277 0.6647
O ×2 at 0.9217 0.4443 0.2411
O ×2 at 0.3630 0.7548 0.7103
O ×2 at 0.6222 0.0953 0.8881
O ×2 at 0.6474 0.3721 0.2832
O ×2 at 0.9718 0.2020 0.5407
O ×2 at 0.9138 0.0540 0.2183
O ×2 at 0.6424 0.5481 0.4934
O ×2 at 0.9060 0.4714 0.6771
O ×2 at 0.9045 0.8808 0.2904
O ×2 at 0.3725 0.6240 0.7330
O ×2 at 0.6413 0.4028 0.9031
Volume 415.0 Å³ per formula unit, formation energy -1830 kcal/mol

# Crystal structure (±0.03 eV/atom)

### Na3LaAlP3O12
Space group P1 (No. 1), 80 atoms in the conventional cell
Cell: a = 8.652 Å, b = 8.913 Å, c = 12.887 Å, α = 91.68 °, β = 91.95 °, γ = 90.25 °
Na: neighbours 5 to 8 O at 2.18–3.04 Å
La: neighbours 7 to 9 O at 2.21–3.41 Å
Al: neighbours 5 to 6 O at 1.79–2.03 Å
P: neighbours 4 O at 1.51–1.56 Å
O: neighbours 1 P at 1.51–1.56 Å, 0 to 4 Na at 2.18–3.04 Å, 0 to 2 La at 2.21–3.41 Å, 0 to 1 Al at 1.79–2.03 Å
Volume 248.2 Å³ per formula unit, formation energy -2.886 eV/atom